Crystal structures of Li3V2O4F2 (calculated, ±1.7 kcal/mol)

A) P1, 104.5 Å³ per formula unit, energy above the lowest 1.5 kcal/mol
   Li: 3 F at 1.80–2.00 Å, 1 to 3 O at 2.11–2.46 Å
   V: 6 O at 1.82–2.04 Å, 2 to 3 V at 2.83–2.87 Å
   O: 3 V at 1.82–2.04 Å, 0 to 3 Li at 2.11–2.46 Å
   F: 4 to 5 Li at 1.80–2.00 Å

B) P-1, 108.4 Å³ per formula unit, energy above the lowest 0.3 kcal/mol
   Li: 0 to 6 F at 1.82–2.14 Å, 0 to 6 O at 1.94–2.20 Å
   V: 6 O at 1.82–2.06 Å
   O: 3 V at 1.82–2.06 Å, 0 to 2 Li at 1.94–2.20 Å
   F: 5 Li at 1.82–2.14 Å

C) P-1, 103.7 Å³ per formula unit, energy above the lowest 3.1 kcal/mol
   Li: 3 F at 1.84–2.03 Å, 2 to 3 O at 2.12–2.45 Å
   V: 6 O at 1.81–2.06 Å, 1 to 3 V at 2.82–2.87 Å
   O: 3 V at 1.81–2.06 Å, 1 to 3 Li at 2.12–2.45 Å
   F: 4 to 6 Li at 1.84–2.03 Å

D) P1, 109.4 Å³ per formula unit, energy above the lowest 4.3 kcal/mol
   Li: 0 to 5 F at 1.75–2.12 Å, 0 to 6 O at 1.95–2.24 Å
   V: 6 O at 1.74–2.10 Å, 0 to 2 V at 2.79–2.87 Å
   O: 3 V at 1.74–2.10 Å, 0 to 3 Li at 1.95–2.24 Å
   F: 4 to 5 Li at 1.75–2.12 Å

E) P-1, 107.1 Å³ per formula unit, energy above the lowest 0.0 kcal/mol
   Li: 3 F at 1.81–1.95 Å, 1 to 3 O at 2.03–2.44 Å
   V: 6 O at 1.87–2.06 Å, 2 V at 2.84 Å
   O: 3 V at 1.87–2.06 Å, 1 to 2 Li at 2.03–2.44 Å
   F: 4 to 5 Li at 1.81–1.95 Å

F) P-1, 103.9 Å³ per formula unit, energy above the lowest 1.6 kcal/mol
   Li: 3 F at 1.85–1.94 Å, 2 to 3 O at 2.17–2.33 Å
   V: 6 O at 1.82–2.04 Å, 2 to 4 V at 2.82–2.88 Å
   O: 3 V at 1.82–2.04 Å, 1 to 3 Li at 2.17–2.33 Å
   F: 4 to 5 Li at 1.85–1.94 Å

G) P1, 104.5 Å³ per formula unit, energy above the lowest 1.3 kcal/mol
   Li: 3 F at 1.81–1.97 Å, 2 to 3 O at 2.11–2.48 Å
   V: 6 O at 1.76–2.08 Å, 1 to 2 V at 2.79–2.87 Å
   O: 3 V at 1.76–2.08 Å, 1 to 3 Li at 2.11–2.48 Å
   F: 4 to 5 Li at 1.81–1.97 Å

H) P1, 108.6 Å³ per formula unit, energy above the lowest 3.7 kcal/mol
   Li: 0 to 5 F at 1.77–2.12 Å, 0 to 6 O at 1.96–2.19 Å
   V: 6 O at 1.75–2.08 Å, 0 to 2 V at 2.76–2.88 Å
   O: 3 V at 1.75–2.08 Å, 0 to 3 Li at 1.96–2.19 Å
   F: 3 to 5 Li at 1.77–2.12 Å